Relaxed crystal structures (computed, machine-learned potential, ±0.05 eV per atom)

Ba2BiWO6
Space group Fm-3m (No. 225), 40 atoms in the conventional cell
Cell: a = 8.524 Å
Ba ×8 at 0.7500 0.2500 0.2500; neighbours 12 O at 3.02 Å
Bi ×4 at 0.0000 0.0000 0.5000; neighbours 6 O at 2.30 Å
W ×4 at 0.0000 0.0000 0.0000; neighbours 6 O at 1.96 Å
O ×24 at 0.7700 0.0000 0.0000; neighbours 1 W at 1.96 Å, 1 Bi at 2.30 Å, 4 Ba at 3.02 Å
Volume 154.8 Å³ per formula unit, formation energy -23.68 eV per formula unit
Same arrangement of atoms: Sr2CeSbO6, Rb2InGaBr6, CoEu2WO6, Ba2ErUO6

---

Ba2YBiO6
Space group Fm-3m (No. 225), 40 atoms in the conventional cell
Cell: a = 8.544 Å
Ba ×8 at 0.7500 0.7500 0.7500; neighbours 12 O at 3.02 Å
Y ×4 at 0.5000 0.0000 0.5000; neighbours 6 O at 2.20 Å
Bi ×4 at 0.5000 0.0000 0.0000; neighbours 6 O at 2.07 Å
O ×24 at 0.2577 0.0000 0.0000; neighbours 1 Bi at 2.07 Å, 1 Y at 2.20 Å, 4 Ba at 3.02 Å
Volume 156.0 Å³ per formula unit, formation energy -27.38 eV per formula unit
Same arrangement of atoms: Rb2CuNdI6, Pb2OsMoO6, Cs2RbAuBr6, MgPb2WO6

---

BaZnBi4O8
Space group P-31m (No. 162), 14 atoms in the conventional cell
Cell: a = 6.155 Å, c = 7.294 Å
Ba ×1 at 0.0000 0.0000 0.0000; neighbours 12 O at 2.78–3.55 Å
Zn ×1 at 0.0000 0.0000 0.5000; neighbours 6 O at 2.22 Å
Bi ×4 at 0.3333 0.6667 0.7169; neighbours 4 O at 2.07–2.26 Å
O ×6 at 0.2753 0.2753 0.6976; neighbours 1 Zn at 2.22 Å, 2 Bi at 2.26 Å, 1 Ba at 2.78 Å
O ×2 at 0.3333 0.6667 0.0000; neighbours 2 Bi at 2.07 Å, 3 Ba at 3.55 Å
Volume 239.3 Å³ per formula unit, formation energy -18.20 eV per formula unit
Same arrangement of atoms: BaCaBi4O8, BaCaSn4O8

---

BaBi2S4
Space group P-6 (No. 174), 63 atoms in the conventional cell
Cell: a = 21.614 Å, c = 4.126 Å
Ba ×1 at 0.0000 0.0000 0.5000; neighbours 9 S at 3.26–3.41 Å
Ba ×1 at 0.6667 0.3333 0.0000; neighbours 9 S at 3.23–3.40 Å
Ba ×1 at 0.3333 0.6667 0.5000; neighbours 9 S at 3.24–3.37 Å
Ba ×3 at 0.7473 0.8444 0.5000; neighbours 8 S at 3.17–3.27 Å
Ba ×3 at 0.9150 0.4877 0.0000; neighbours 8 S at 3.15–3.24 Å
Bi ×3 at 0.7738 0.2253 0.5000; neighbours 5 S at 2.53–3.00 Å
Bi ×3 at 0.8951 0.1103 0.0000; neighbours 5 S at 2.53–3.01 Å
Bi ×3 at 0.9886 0.6961 0.5000; neighbours 6 S at 2.64–3.06 Å
Bi ×3 at 0.6749 0.6347 0.0000; neighbours 6 S at 2.65–3.04 Å
Bi ×3 at 0.3266 0.4635 0.0000; neighbours 6 S at 2.70–2.92 Å
Bi ×3 at 0.3431 0.8666 0.5000; neighbours 6 S at 2.70–2.89 Å
S ×3 at 0.1654 0.1485 0.5000; neighbours 3 Bi at 2.71–3.06 Å, 2 Ba at 3.25–3.41 Å
S ×3 at 0.5022 0.1846 0.0000; neighbours 3 Bi at 2.69–3.04 Å, 2 Ba at 3.20–3.40 Å
S ×3 at 0.2663 0.4950 0.5000; neighbours 3 Bi at 2.70 Å, 1 Ba at 3.24 Å
S ×3 at 0.3861 0.8078 0.0000; neighbours 3 Bi at 2.81–2.85 Å, 2 Ba at 3.37 Å
S ×3 at 0.4006 0.4295 0.5000; neighbours 3 Bi at 2.64–2.92 Å, 2 Ba at 3.19 Å
S ×3 at 0.2721 0.9014 0.0000; neighbours 3 Bi at 2.65–2.89 Å, 2 Ba at 3.27 Å
S ×3 at 0.5773 0.5597 0.5000; neighbours 3 Bi at 2.81–2.87 Å, 2 Ba at 3.22 Å
S ×3 at 0.0886 0.7706 0.0000; neighbours 3 Bi at 2.77–2.84 Å, 2 Ba at 3.22 Å
S ×3 at 0.9368 0.2258 0.5000; neighbours 4 Bi at 2.84–3.01 Å, 1 Ba at 3.21 Å
S ×3 at 0.7337 0.1105 0.0000; neighbours 4 Bi at 2.82–3.00 Å, 1 Ba at 3.24 Å
S ×3 at 0.5608 0.3499 0.5000; neighbours 1 Bi at 2.53 Å, 4 Ba at 3.15–3.23 Å
S ×3 at 0.1059 0.9809 0.0000; neighbours 1 Bi at 2.53 Å, 4 Ba at 3.17–3.26 Å
Volume 185.5 Å³ per formula unit, formation energy -6.70 eV per formula unit

---

Ba3BiSb
Space group R3 (No. 146), 15 atoms in the conventional cell
Cell: a = 8.473 Å, c = 12.617 Å
Ba ×9 at 0.3237 0.9559 0.3655; neighbours 2 Sb at 3.43–3.50 Å, 2 Bi at 3.49–3.56 Å, 8 Ba at 4.25–5.31 Å
Bi ×3 at 0.3333 0.6667 0.5666; neighbours 6 Ba at 3.49–3.56 Å
Sb ×3 at 0.3333 0.6667 0.1710; neighbours 6 Ba at 3.43–3.50 Å
Volume 261.6 Å³ per formula unit, formation energy -4.91 eV per formula unit

---

Ba3BiSb
Space group Cm (No. 8), 10 atoms in the conventional cell
Cell: a = 17.424 Å, b = 5.101 Å, c = 6.740 Å, β = 112.42 °
Ba ×2 at 0.8040 0.5000 0.9048; neighbours 2 Bi at 3.48 Å, 2 Sb at 3.48 Å, 11 Ba at 4.46–5.35 Å
Ba ×2 at 0.8920 0.0000 0.4919; neighbours 2 Sb at 3.44 Å, 2 Bi at 3.50 Å, 7 Ba at 4.46–5.10 Å
Ba ×2 at 0.1020 0.5000 0.2023; neighbours 2 Sb at 3.48 Å, 2 Bi at 3.52 Å, 8 Ba at 4.67–5.35 Å
Bi ×2 at 0.9513 0.0000 0.0503; neighbours 6 Ba at 3.48–3.52 Å
Sb ×2 at 0.7490 0.5000 0.3507; neighbours 6 Ba at 3.44–3.49 Å
Volume 276.9 Å³ per formula unit, formation energy -5.10 eV per formula unit

Relaxed crystal structure (±3 kJ/mol per atom)

### Ba6Bi13Se26
Space group Pm (No. 6), 45 atoms in the conventional cell
Cell: a = 17.084 Å, b = 4.254 Å, c = 18.318 Å, β = 90.90 °
Ba ×1 at 0.7513 0.0000 0.7375; neighbours 8 Se at 3.25–3.45 Å
Ba ×1 at 0.2370 0.5000 0.2663; neighbours 8 Se at 3.26–3.51 Å
Ba ×1 at 0.2666 0.0000 0.8267; neighbours 8 Se at 3.27–3.37 Å
Ba ×1 at 0.7379 0.5000 0.1801; neighbours 8 Se at 3.29–3.40 Å
Ba ×1 at 0.4825 0.0000 0.6556; neighbours 9 Se at 3.28–3.56 Å
Ba ×1 at 0.5149 0.5000 0.3445; neighbours 9 Se at 3.28–3.55 Å
Bi ×1 at 0.0772 0.0000 0.4087; neighbours 6 Se at 2.56–3.42 Å
Bi ×1 at 0.9198 0.5000 0.5642; neighbours 6 Se at 2.87–3.01 Å
Bi ×1 at 0.3254 0.0000 0.4721; neighbours 6 Se at 2.68–3.25 Å
Bi ×1 at 0.6747 0.5000 0.5246; neighbours 6 Se at 2.73–3.16 Å
Bi ×1 at 0.0978 0.0000 0.0311; neighbours 6 Se at 2.85–3.10 Å
Bi ×1 at 0.9041 0.5000 0.9814; neighbours 6 Se at 2.86–3.03 Å
Bi ×1 at 0.6911 0.0000 0.9608; neighbours 6 Se at 2.83–3.05 Å
Bi ×1 at 0.3080 0.5000 0.0413; neighbours 6 Se at 2.73–3.15 Å
Bi ×1 at 0.5071 0.0000 0.1219; neighbours 6 Se at 2.69–3.42 Å
Bi ×1 at 0.4925 0.5000 0.8855; neighbours 6 Se at 2.70–3.39 Å
Bi ×1 at 0.8317 0.0000 0.3640; neighbours 6 Se at 2.63–3.57 Å
Bi ×1 at 0.1749 0.5000 0.6139; neighbours 6 Se at 2.80–3.14 Å
Bi ×1 at 0.0121 0.0000 0.7450; neighbours 6 Se at 2.85–3.01 Å
Se ×1 at 0.2784 0.0000 0.6430; neighbours 3 Bi at 2.81–3.25 Å, 2 Ba at 3.37–3.49 Å
Se ×1 at 0.7225 0.5000 0.3586; neighbours 3 Bi at 2.83–3.16 Å, 2 Ba at 3.29–3.55 Å
Se ×1 at 0.3953 0.0000 0.9652; neighbours 5 Bi at 2.96–3.42 Å, 1 Ba at 3.33 Å
Se ×1 at 0.6065 0.5000 0.0389; neighbours 5 Bi at 2.95–3.39 Å, 1 Ba at 3.40 Å
Se ×1 at 0.6058 0.0000 0.2377; neighbours 1 Bi at 2.69 Å, 4 Ba at 3.29 Å
Se ×1 at 0.3961 0.5000 0.7671; neighbours 1 Bi at 2.70 Å, 4 Ba at 3.27–3.31 Å
Se ×1 at 0.5817 0.0000 0.8280; neighbours 3 Bi at 2.83–3.05 Å, 2 Ba at 3.36–3.56 Å
Se ×1 at 0.4192 0.5000 0.1799; neighbours 3 Bi at 2.82–3.15 Å, 2 Ba at 3.41–3.51 Å
Se ×1 at 0.8764 0.0000 0.2274; neighbours 1 Bi at 2.63 Å, 2 Ba at 3.29 Å
Se ×1 at 0.1321 0.5000 0.7606; neighbours 3 Bi at 2.80–2.97 Å, 2 Ba at 3.34 Å
Se ×1 at 0.9812 0.0000 0.9065; neighbours 4 Bi at 2.86–3.01 Å
Se ×1 at 0.0175 0.5000 0.1016; neighbours 3 Bi at 2.85–2.91 Å
Se ×1 at 0.0926 0.0000 0.2697; neighbours 1 Bi at 2.56 Å, 2 Ba at 3.26 Å
Se ×1 at 0.8987 0.5000 0.7241; neighbours 3 Bi at 2.90–2.96 Å, 2 Ba at 3.31 Å
Se ×1 at 0.0417 0.0000 0.5920; neighbours 6 Bi at 2.85–3.42 Å
Se ×1 at 0.9557 0.5000 0.4116; neighbours 5 Bi at 2.87–3.12 Å
Se ×1 at 0.8056 0.0000 0.5567; neighbours 5 Bi at 2.89–3.57 Å, 1 Ba at 3.45 Å
Se ×1 at 0.1964 0.5000 0.4453; neighbours 5 Bi at 3.01–3.12 Å, 1 Ba at 3.36 Å
Se ×1 at 0.8157 0.0000 0.0645; neighbours 3 Bi at 2.83–3.03 Å, 2 Ba at 3.30 Å
Se ×1 at 0.1876 0.5000 0.9419; neighbours 3 Bi at 2.73–3.10 Å, 2 Ba at 3.30 Å
Se ×1 at 0.3690 0.0000 0.3320; neighbours 1 Bi at 2.68 Å, 4 Ba at 3.28–3.31 Å
Se ×1 at 0.6283 0.5000 0.6663; neighbours 1 Bi at 2.73 Å, 4 Ba at 3.25–3.28 Å
Se ×1 at 0.5733 0.0000 0.4879; neighbours 2 Bi at 2.82 Å, 3 Ba at 3.46–3.51 Å
Se ×1 at 0.4280 0.5000 0.5129; neighbours 2 Bi at 2.85 Å, 3 Ba at 3.44–3.49 Å
Se ×1 at 0.2331 0.0000 0.1259; neighbours 3 Bi at 2.87–2.94 Å, 2 Ba at 3.34 Å
Se ×1 at 0.7667 0.5000 0.8776; neighbours 3 Bi at 2.93–3.00 Å, 2 Ba at 3.34 Å
Volume 1331.3 Å³ per formula unit, formation energy -3742 kJ/mol